Relaxed crystal structures (computed, ±5 kJ/mol per atom)

### TbEr4Ni10B10C5
Space group C2/m (No. 12), 60 atoms in the conventional cell
Cell: a = 11.048 Å, b = 3.496 Å, c = 17.479 Å, β = 108.40 °
Tb ×2 at 0.5000 0.5000 0.5000; neighbours 4 C at 2.50 Å, 8 B at 2.89 Å, 8 Ni at 3.14–3.16 Å, 2 Tb at 3.50 Å, 2 Er at 3.52 Å
Er ×4 at 0.2020 0.0000 0.7011; neighbours 4 C at 2.46 Å, 8 B at 2.87 Å, 8 Ni at 3.14–3.16 Å, 3 Er at 3.48 Å, 1 Tb at 3.52 Å
Er ×4 at 0.4006 0.0000 0.9004; neighbours 4 C at 2.47 Å, 8 B at 2.88 Å, 8 Ni at 3.14 Å, 4 Er at 3.48 Å
Ni ×4 at 0.3014 0.0000 0.5503; neighbours 4 B at 2.09 Å, 4 Ni at 2.48 Å, 3 Tb at 3.14–3.16 Å, 1 Er at 3.16 Å
Ni ×4 at 0.5984 0.5000 0.3492; neighbours 4 B at 2.09 Å, 4 Ni at 2.47 Å, 3 Er at 3.15 Å, 1 Tb at 3.15 Å
Ni ×4 at 0.3991 0.5000 0.1496; neighbours 4 B at 2.08 Å, 4 Ni at 2.47 Å, 4 Er at 3.15 Å
Ni ×4 at 0.7001 0.0000 0.9502; neighbours 4 B at 2.08 Å, 4 Ni at 2.47 Å, 4 Er at 3.14 Å
Ni ×4 at 0.5011 0.0000 0.7507; neighbours 4 B at 2.09 Å, 4 Ni at 2.47 Å, 4 Er at 3.14 Å
B ×4 at 0.7851 0.5000 0.4276; neighbours 1 C at 1.48 Å, 4 Ni at 2.09 Å, 2 Er at 2.89 Å, 2 Tb at 2.90 Å
B ×4 at 0.5858 0.5000 0.2276; neighbours 1 C at 1.48 Å, 4 Ni at 2.08 Å, 4 Er at 2.87 Å
B ×4 at 0.3869 0.5000 0.0282; neighbours 1 C at 1.48 Å, 4 Ni at 2.08 Å, 4 Er at 2.88 Å
B ×4 at 0.1880 0.5000 0.8288; neighbours 1 C at 1.48 Å, 4 Ni at 2.08 Å, 4 Er at 2.88 Å
B ×4 at 0.4888 0.0000 0.6292; neighbours 1 C at 1.48 Å, 4 Ni at 2.09 Å, 2 Er at 2.88 Å, 2 Tb at 2.89 Å
C ×4 at 0.8968 0.5000 0.3979; neighbours 2 B at 1.48 Å, 2 Er at 2.46 Å, 2 Tb at 2.50 Å
C ×4 at 0.6987 0.5000 0.1992; neighbours 2 B at 1.48 Å, 4 Er at 2.47 Å
C ×2 at 0.5000 0.5000 0.0000; neighbours 2 B at 1.48 Å, 4 Er at 2.47 Å
Volume 320.3 Å³ per formula unit, formation energy -1562 kJ/mol

---

### FeB2C6O6F8
Space group I4/m (No. 87), 46 atoms in the conventional cell
Cell: a = 7.338 Å, c = 10.830 Å
Fe ×2 at 0.0000 0.0000 0.5000; neighbours 6 C at 1.89 Å
B ×4 at 0.5000 0.0000 0.7500; neighbours 4 F at 1.40 Å
C ×4 at 0.5000 0.5000 0.8247; neighbours 1 O at 1.12 Å, 1 Fe at 1.90 Å
C ×8 at 0.6441 0.7141 0.0000; neighbours 1 O at 1.12 Å, 1 Fe at 1.89 Å
O ×4 at 0.0000 0.0000 0.7786; neighbours 1 C at 1.12 Å
O ×8 at 0.1596 0.7297 0.0000; neighbours 1 C at 1.12 Å
F ×16 at 0.8679 0.5817 0.8243; neighbours 1 B at 1.40 Å
Volume 291.6 Å³ per formula unit, formation energy -4007 kJ/mol

---

### C4H11B11FI10NS
Space group P2_1/c (No. 14), 156 atoms in the conventional cell
Cell: a = 10.041 Å, b = 16.559 Å, c = 19.705 Å, β = 117.67 °
B ×4 at 0.3330 0.1369 0.6025; neighbours 1 C at 1.75 Å, 4 B at 1.76–1.78 Å, 1 I at 2.14 Å
B ×4 at 0.1738 0.1836 0.5261; neighbours 1 C at 1.71 Å, 4 B at 1.78 Å, 1 I at 2.14 Å
B ×4 at 0.2248 0.2179 0.4553; neighbours 1 C at 1.76 Å, 4 B at 1.77–1.79 Å, 1 I at 2.14 Å
B ×4 at 0.4140 0.1880 0.4869; neighbours 1 C at 1.72 Å, 4 B at 1.77–1.80 Å, 1 I at 2.14 Å
B ×4 at 0.4823 0.1388 0.5782; neighbours 1 F at 1.35 Å, 1 C at 1.74 Å, 4 B at 1.77–1.80 Å
B ×4 at 0.2864 0.2370 0.6129; neighbours 5 B at 1.76–1.79 Å, 1 I at 2.15 Å
B ×4 at 0.2205 0.2875 0.5227; neighbours 5 B at 1.77–1.79 Å, 1 I at 2.16 Å
B ×4 at 0.3712 0.2899 0.4980; neighbours 5 B at 1.77–1.79 Å, 1 I at 2.15 Å
B ×4 at 0.5295 0.2406 0.5734; neighbours 5 B at 1.77–1.79 Å, 1 I at 2.15 Å
B ×4 at 0.4781 0.2094 0.6451; neighbours 5 B at 1.77–1.79 Å, 1 I at 2.15 Å
B ×4 at 0.4097 0.3025 0.5956; neighbours 5 B at 1.78 Å, 1 I at 2.15 Å
H ×4 at 0.1836 0.0228 0.4851; neighbours 1 N at 1.02 Å
H ×4 at 0.3355 0.0195 0.4724; neighbours 1 N at 1.01 Å
H ×4 at 0.1287 0.9005 0.3346; neighbours 1 C at 1.09 Å
H ×4 at 0.9311 0.9169 0.2863; neighbours 1 C at 1.09 Å
H ×4 at 0.0569 0.0012 0.3287; neighbours 1 C at 1.09 Å
H ×4 at 0.8049 0.0136 0.1530; neighbours 1 C at 1.09 Å
H ×4 at 0.9245 0.0535 0.1170; neighbours 1 C at 1.09 Å
H ×4 at 0.9476 0.0858 0.2088; neighbours 1 C at 1.09 Å
H ×4 at 0.2191 0.0617 0.2762; neighbours 1 C at 1.09 Å
H ×4 at 0.2233 0.0298 0.1902; neighbours 1 C at 1.09 Å
H ×4 at 0.3113 0.9693 0.2745; neighbours 1 C at 1.09 Å
C ×4 at 0.2971 0.1283 0.5071; neighbours 1 N at 1.41 Å, 5 B at 1.71–1.76 Å
C ×4 at 0.0403 0.9430 0.3000; neighbours 3 H at 1.09 Å, 1 S at 1.79 Å
C ×4 at 0.9172 0.0359 0.1685; neighbours 3 H at 1.09 Å, 1 S at 1.79 Å
C ×4 at 0.2188 0.0101 0.2418; neighbours 3 H at 1.09 Å, 1 S at 1.79 Å
S ×4 at 0.0476 0.9552 0.2118; neighbours 3 C at 1.79 Å
I ×4 at 0.3134 0.0319 0.6607; neighbours 1 B at 2.14 Å
I ×4 at 0.9506 0.1408 0.4926; neighbours 1 B at 2.14 Å
I ×4 at 0.0612 0.2145 0.3370; neighbours 1 B at 2.14 Å
I ×4 at 0.4970 0.1439 0.4115; neighbours 1 B at 2.14 Å
I ×4 at 0.2039 0.2622 0.6935; neighbours 1 B at 2.15 Å
I ×4 at 0.0507 0.3804 0.4903; neighbours 1 B at 2.16 Å
I ×4 at 0.4060 0.3837 0.4325; neighbours 1 B at 2.15 Å
I ×4 at 0.7587 0.2681 0.6022; neighbours 1 B at 2.15 Å
I ×4 at 0.6378 0.2033 0.7649; neighbours 1 B at 2.15 Å
I ×4 at 0.4837 0.4166 0.6536; neighbours 1 B at 2.15 Å
N ×4 at 0.2482 0.0544 0.4673; neighbours 2 H at 1.01 Å, 1 C at 1.41 Å
F ×4 at 0.5757 0.0749 0.5936; neighbours 1 B at 1.35 Å
Volume 725.4 Å³ per formula unit, formation energy -1118 kJ/mol

---

### Ir2H60B2C18P6O3F8
Space group P1 (No. 1), 99 atoms in the conventional cell
Cell: a = 8.983 Å, b = 9.578 Å, c = 11.026 Å, α = 94.39 °, β = 95.62 °, γ = 97.98 °
B: neighbours 4 F at 1.38–1.41 Å
P: neighbours 3 C at 1.80–1.82 Å, 1 Ir at 2.20–2.39 Å
H: neighbours 0 to 1 C at 1.09 Å, 0 to 1 O at 0.96 Å, 0 to 1 Ir at 1.61 Å
Ir: neighbours 1 H at 1.61 Å, 1 O at 1.95–1.99 Å, 3 P at 2.20–2.39 Å
C: neighbours 3 H at 1.09 Å, 1 P at 1.80–1.82 Å
O: neighbours 0 to 2 H at 0.96 Å, 0 to 2 Ir at 1.95–1.99 Å
F: neighbours 1 B at 1.38–1.41 Å
Volume 931.1 Å³ per formula unit, formation energy -5604 kJ/mol

---

### C2H6BF4N5
Space group P-1 (No. 2), 36 atoms in the conventional cell
Cell: a = 5.238 Å, b = 7.387 Å, c = 8.862 Å, α = 75.94 °, β = 83.78 °, γ = 84.91 °
B ×2 at 0.1157 0.1318 0.6863; neighbours 4 F at 1.39 Å
H ×2 at 0.9303 0.3003 0.0514; neighbours 1 N at 1.02 Å
H ×2 at 0.7472 0.1597 0.9848; neighbours 1 N at 1.01 Å
H ×2 at 0.3152 0.7987 0.5338; neighbours 1 N at 1.01 Å
H ×2 at 0.2104 0.5754 0.5717; neighbours 1 N at 1.01 Å
H ×2 at 0.4202 0.3235 0.7878; neighbours 1 N at 1.02 Å
H ×2 at 0.7088 0.8397 0.6847; neighbours 1 N at 1.01 Å
C ×2 at 0.7121 0.4353 0.8822; neighbours 3 N at 1.31–1.37 Å
C ×2 at 0.5047 0.6057 0.6895; neighbours 3 N at 1.32–1.35 Å
N ×2 at 0.8077 0.5994 0.8513; neighbours 1 C at 1.31 Å, 1 N at 1.39 Å
N ×2 at 0.7706 0.2881 0.9995; neighbours 2 H at 1.01 Å, 1 C at 1.35 Å
N ×2 at 0.3494 0.6600 0.5754; neighbours 2 H at 1.01 Å, 1 C at 1.33 Å
N ×2 at 0.5262 0.4333 0.7849; neighbours 1 H at 1.02 Å, 2 C at 1.35–1.37 Å
N ×2 at 0.6747 0.7037 0.7289; neighbours 1 H at 1.01 Å, 1 C at 1.32 Å, 1 N at 1.39 Å
F ×2 at 0.0699 0.3226 0.6192; neighbours 1 B at 1.40 Å
F ×2 at 0.8826 0.0489 0.7327; neighbours 1 B at 1.39 Å
F ×2 at 0.2599 0.0473 0.5772; neighbours 1 B at 1.40 Å
F ×2 at 0.2557 0.1132 0.8161; neighbours 1 B at 1.40 Å
Volume 165.0 Å³ per formula unit, formation energy -1704 kJ/mol

---

### C3H10BF4N
Space group P2_1/m (No. 11), 38 atoms in the conventional cell
Cell: a = 5.361 Å, b = 8.387 Å, c = 7.364 Å, β = 103.85 °
B ×2 at 0.5185 0.7500 0.2921; neighbours 4 F at 1.39–1.41 Å
H ×2 at 0.7637 0.7500 0.6312; neighbours 1 N at 1.02 Å
H ×4 at 0.2253 0.9004 0.8618; neighbours 1 C at 1.09 Å
H ×4 at 0.1459 0.8893 0.6127; neighbours 1 C at 1.08 Å
H ×4 at 0.9457 0.9992 0.7305; neighbours 1 C at 1.09 Å
H ×4 at 0.6973 0.6434 0.9133; neighbours 1 C at 1.09 Å
H ×2 at 0.9734 0.7500 0.0370; neighbours 1 C at 1.09 Å
C ×4 at 0.0698 0.8961 0.7364; neighbours 3 H at 1.08 Å, 1 N at 1.48 Å
C ×2 at 0.8127 0.7500 0.9149; neighbours 3 H at 1.09 Å, 1 N at 1.48 Å
N ×2 at 0.9167 0.7500 0.7453; neighbours 1 H at 1.02 Å, 3 C at 1.48 Å
F ×2 at 0.7866 0.7500 0.3325; neighbours 1 B at 1.40 Å
F ×2 at 0.4446 0.7500 0.4634; neighbours 1 B at 1.41 Å
F ×4 at 0.4223 0.8857 0.1902; neighbours 1 B at 1.39 Å
Volume 160.8 Å³ per formula unit, formation energy -1882 kJ/mol

---

### C2H7BF4N4O
Space group P2_1/c (No. 14), 76 atoms in the conventional cell
Cell: a = 7.810 Å, b = 9.479 Å, c = 9.470 Å, β = 106.11 °
B ×4 at 0.6608 0.5530 0.2844; neighbours 4 F at 1.38–1.42 Å
H ×4 at 0.3690 0.7148 0.5961; neighbours 1 N at 1.01 Å
H ×4 at 0.3531 0.7742 0.4199; neighbours 1 N at 1.01 Å
H ×4 at 0.0875 0.8218 0.2652; neighbours 1 N at 1.02 Å
H ×4 at 0.6440 0.9243 0.3765; neighbours 1 N at 1.01 Å
H ×4 at 0.8259 0.8548 0.5102; neighbours 1 N at 1.01 Å
H ×4 at 0.6798 0.9836 0.1472; neighbours 1 N at 1.01 Å
H ×4 at 0.8742 0.9362 0.1050; neighbours 1 N at 1.01 Å
C ×4 at 0.1269 0.7873 0.4882; neighbours 1 O at 1.23 Å, 2 N at 1.33–1.39 Å
C ×4 at 0.8678 0.8938 0.3142; neighbours 3 N at 1.32–1.36 Å
N ×4 at 0.2929 0.7463 0.4970; neighbours 2 H at 1.01 Å, 1 C at 1.33 Å
N ×4 at 0.0360 0.8411 0.3512; neighbours 1 H at 1.02 Å, 2 C at 1.36–1.39 Å
N ×4 at 0.7750 0.9006 0.4111; neighbours 2 H at 1.01 Å, 1 C at 1.32 Å
N ×4 at 0.8030 0.9410 0.1790; neighbours 2 H at 1.01 Å, 1 C at 1.32 Å
O ×4 at 0.0584 0.7788 0.5904; neighbours 1 C at 1.23 Å
F ×4 at 0.5423 0.5954 0.3633; neighbours 1 B at 1.40 Å
F ×4 at 0.8327 0.5433 0.3767; neighbours 1 B at 1.39 Å
F ×4 at 0.6535 0.6446 0.1695; neighbours 1 B at 1.38 Å
F ×4 at 0.6047 0.4167 0.2261; neighbours 1 B at 1.42 Å
Volume 168.4 Å³ per formula unit, formation energy -2111 kJ/mol

---

### C10H14B10F6O3S
Space group P2_1/c (No. 14), 176 atoms in the conventional cell
Cell: a = 20.214 Å, b = 8.312 Å, c = 10.975 Å, β = 103.00 °
B ×4 at 0.3524 0.0092 0.3295; neighbours 1 H at 1.17 Å, 2 C at 1.69–1.74 Å, 3 B at 1.76 Å
B ×4 at 0.3252 0.8488 0.2240; neighbours 1 O at 1.45 Å, 1 C at 1.71 Å, 4 B at 1.76 Å
B ×4 at 0.3090 0.9240 0.0694; neighbours 1 H at 1.18 Å, 1 C at 1.71 Å, 4 B at 1.77 Å
B ×4 at 0.3268 0.1325 0.0781; neighbours 1 H at 1.17 Å, 2 C at 1.71 Å, 3 B at 1.76 Å
B ×4 at 0.4297 0.0823 0.3023; neighbours 1 H at 1.18 Å, 1 C at 1.70 Å, 4 B at 1.76 Å
B ×4 at 0.4122 0.8731 0.2946; neighbours 1 H at 1.18 Å, 5 B at 1.76–1.79 Å
B ×4 at 0.3858 0.8195 0.1330; neighbours 1 H at 1.18 Å, 5 B at 1.76–1.79 Å
B ×4 at 0.3865 0.9971 0.0421; neighbours 1 H at 1.18 Å, 5 B at 1.76–1.79 Å
B ×4 at 0.4137 0.1583 0.1476; neighbours 1 H at 1.18 Å, 1 C at 1.69 Å, 4 B at 1.76 Å
B ×4 at 0.4506 0.9657 0.1812; neighbours 1 H at 1.18 Å, 5 B at 1.77 Å
H ×4 at 0.3383 0.2816 0.2670; neighbours 1 C at 1.08 Å
H ×4 at 0.3349 0.0273 0.4235; neighbours 1 B at 1.17 Å
H ×4 at 0.2609 0.8764 0.9975; neighbours 1 B at 1.18 Å
H ×4 at 0.2936 0.2319 0.0171; neighbours 1 B at 1.17 Å
H ×4 at 0.4657 0.1517 0.3850; neighbours 1 B at 1.18 Å
H ×4 at 0.4394 0.7820 0.3725; neighbours 1 B at 1.18 Å
H ×4 at 0.3955 0.6895 0.0967; neighbours 1 B at 1.18 Å
H ×4 at 0.3977 0.9962 0.9409; neighbours 1 B at 1.18 Å
H ×4 at 0.4388 0.2794 0.1252; neighbours 1 B at 1.18 Å
H ×4 at 0.5079 0.9422 0.1781; neighbours 1 B at 1.18 Å
H ×4 at 0.2323 0.0284 0.3882; neighbours 1 C at 1.08 Å
H ×4 at 0.1137 0.0847 0.3887; neighbours 1 C at 1.08 Å
H ×4 at 0.0734 0.1897 0.9966; neighbours 1 C at 1.08 Å
H ×4 at 0.1923 0.1307 0.9948; neighbours 1 C at 1.08 Å
C ×4 at 0.2932 0.0376 0.1893; neighbours 2 C at 1.50–1.64 Å, 4 B at 1.71–1.74 Å
C ×4 at 0.3545 0.1688 0.2344; neighbours 1 H at 1.08 Å, 1 C at 1.64 Å, 4 B at 1.69–1.71 Å
C ×4 at 0.2214 0.0793 0.1924; neighbours 3 C at 1.39–1.50 Å
C ×4 at 0.1985 0.0659 0.3024; neighbours 1 H at 1.08 Å, 2 C at 1.39 Å
C ×4 at 0.1310 0.0978 0.3030; neighbours 1 H at 1.08 Å, 2 C at 1.39 Å
C ×4 at 0.0864 0.1439 0.1932; neighbours 3 C at 1.39–1.50 Å
C ×4 at 0.1086 0.1560 0.0823; neighbours 1 H at 1.08 Å, 2 C at 1.39 Å
C ×4 at 0.1757 0.1235 0.0817; neighbours 1 H at 1.08 Å, 2 C at 1.39 Å
C ×4 at 0.0131 0.1761 0.1906; neighbours 3 F at 1.34 Å, 1 C at 1.50 Å
C ×4 at 0.1573 0.6442 0.1822; neighbours 3 F at 1.32 Å, 1 S at 1.84 Å
S ×4 at 0.2464 0.5839 0.2005; neighbours 3 O at 1.42–1.54 Å, 1 C at 1.84 Å
O ×4 at 0.2813 0.7343 0.2666; neighbours 1 B at 1.45 Å, 1 S at 1.54 Å
O ×4 at 0.2560 0.4535 0.2861; neighbours 1 S at 1.42 Å
O ×4 at 0.2585 0.5642 0.0789; neighbours 1 S at 1.42 Å
F ×4 at 0.9907 0.3099 0.1265; neighbours 1 C at 1.34 Å
F ×4 at 0.0018 0.1934 0.3056; neighbours 1 C at 1.34 Å
F ×4 at 0.9732 0.0555 0.1356; neighbours 1 C at 1.34 Å
F ×4 at 0.1187 0.5197 0.1370; neighbours 1 C at 1.32 Å
F ×4 at 0.1427 0.7660 0.1036; neighbours 1 C at 1.32 Å
F ×4 at 0.1461 0.6853 0.2920; neighbours 1 C at 1.32 Å
Volume 449.2 Å³ per formula unit, formation energy -2161 kJ/mol